Relaxed crystal structures (computed, from a machine-learned potential, ±0.05 eV/atom)

Ca7H12Cl2
Space group P-6 (No. 174), 21 atoms in the conventional cell
Cell: a = 9.263 Å, c = 3.648 Å
Ca ×1 at 0.0000 0.0000 0.0000; neighbours 9 H at 2.22–2.51 Å, 11 Ca at 3.43–3.75 Å
Ca ×3 at 0.4112 0.1048 0.0000; neighbours 5 H at 2.22–2.35 Å, 2 Cl at 2.90 Å, 1 Ca at 3.43 Å
Ca ×3 at 0.1142 0.7178 0.5000; neighbours 7 H at 2.28–2.39 Å, 2 Cl at 2.94 Å, 2 Ca at 3.75 Å
H ×3 at 0.7246 0.8423 0.0000; neighbours 4 Ca at 2.22–2.28 Å
H ×3 at 0.6360 0.0595 0.0000; neighbours 4 Ca at 2.32–2.35 Å
H ×3 at 0.8992 0.7848 0.5000; neighbours 3 Ca at 2.36–2.51 Å
H ×3 at 0.3909 0.9518 0.5000; neighbours 4 Ca at 2.26–2.39 Å
Cl ×1 at 0.3333 0.6667 0.0000; neighbours 6 Ca at 2.94 Å
Cl ×1 at 0.6667 0.3333 0.5000; neighbours 6 Ca at 2.90 Å
Volume 271.0 Å³ per formula unit, formation energy -0.959 eV/atom

CaMg2H24Cl6O12
Space group P1 (No. 1), 45 atoms in the conventional cell
Cell: a = 8.301 Å, b = 8.315 Å, c = 8.346 Å, α = 72.74 °, β = 72.85 °, γ = 72.88 °
Ca ×1 at 0.9915 0.0096 0.9977; neighbours 6 Cl at 2.70–2.80 Å
Mg ×1 at 0.3060 0.3088 0.3115; neighbours 6 O at 2.03–2.09 Å
Mg ×1 at 0.6849 0.6893 0.6911; neighbours 6 O at 2.04–2.09 Å
H ×1 at 0.0298 0.1769 0.3928; neighbours 1 O at 0.97 Å
H ×1 at 0.1619 0.3863 0.0421; neighbours 1 O at 0.97 Å
H ×1 at 0.3702 0.0271 0.1829; neighbours 1 O at 0.98 Å
H ×1 at 0.9610 0.8286 0.6270; neighbours 1 O at 0.97 Å
H ×1 at 0.8127 0.6216 0.9722; neighbours 1 O at 0.98 Å
H ×1 at 0.6070 0.9586 0.8329; neighbours 1 O at 0.97 Å
H ×1 at 0.1300 0.0745 0.5378; neighbours 1 O at 0.97 Å
H ×1 at 0.0671 0.5356 0.1382; neighbours 1 O at 0.97 Å
H ×1 at 0.5206 0.1227 0.0871; neighbours 1 O at 0.97 Å
H ×1 at 0.8710 0.9164 0.4721; neighbours 1 O at 0.97 Å
H ×1 at 0.9128 0.4749 0.8743; neighbours 1 O at 0.97 Å
H ×1 at 0.4560 0.8641 0.9252; neighbours 1 O at 0.97 Å
H ×1 at 0.6217 0.3785 0.1803; neighbours 1 O at 0.97 Å
H ×1 at 0.3945 0.1786 0.6227; neighbours 1 O at 0.97 Å
H ×1 at 0.2001 0.6230 0.3740; neighbours 1 O at 0.98 Å
H ×1 at 0.3723 0.6229 0.7994; neighbours 1 O at 0.97 Å
H ×1 at 0.6338 0.7894 0.3763; neighbours 1 O at 0.97 Å
H ×1 at 0.8200 0.3735 0.6260; neighbours 1 O at 0.97 Å
H ×1 at 0.4986 0.4994 0.0627; neighbours 1 O at 0.97 Å
H ×1 at 0.5654 0.1760 0.4764; neighbours 1 O at 0.97 Å
H ×1 at 0.1854 0.4915 0.5549; neighbours 1 O at 0.97 Å
H ×1 at 0.5047 0.4418 0.8150; neighbours 1 O at 0.97 Å
H ×1 at 0.5022 0.9243 0.4749; neighbours 1 O at 0.96 Å
H ×1 at 0.9351 0.4980 0.5019; neighbours 1 O at 0.97 Å
Cl ×1 at 0.8335 0.1623 0.2750; neighbours 1 Ca at 2.77 Å
Cl ×1 at 0.1609 0.2807 0.8312; neighbours 1 Ca at 2.80 Å
Cl ×1 at 0.2527 0.8441 0.1615; neighbours 1 Ca at 2.71 Å
Cl ×1 at 0.1557 0.8412 0.7377; neighbours 1 Ca at 2.73 Å
Cl ×1 at 0.8352 0.7423 0.1516; neighbours 1 Ca at 2.70 Å
Cl ×1 at 0.7138 0.1672 0.8404; neighbours 1 Ca at 2.78 Å
O ×1 at 0.1134 0.1822 0.4508; neighbours 2 H at 0.97 Å, 1 Mg at 2.05 Å
O ×1 at 0.1670 0.4387 0.1296; neighbours 2 H at 0.97 Å, 1 Mg at 2.03 Å
O ×1 at 0.4273 0.1115 0.1892; neighbours 2 H at 0.97 Å, 1 Mg at 2.04 Å
O ×1 at 0.8769 0.8199 0.5715; neighbours 2 H at 0.97 Å, 1 Mg at 2.04 Å
O ×1 at 0.8053 0.5613 0.8915; neighbours 2 H at 0.97 Å, 1 Mg at 2.06 Å
O ×1 at 0.5475 0.8793 0.8213; neighbours 2 H at 0.97 Å, 1 Mg at 2.05 Å
O ×1 at 0.5014 0.4314 0.1786; neighbours 2 H at 0.97 Å, 1 Mg at 2.04 Å
O ×1 at 0.4434 0.1765 0.5024; neighbours 2 H at 0.97 Å, 1 Mg at 2.08 Å
O ×1 at 0.1776 0.5096 0.4372; neighbours 2 H at 0.97 Å, 1 Mg at 2.09 Å
O ×1 at 0.4855 0.5602 0.8224; neighbours 2 H at 0.97 Å, 1 Mg at 2.09 Å
O ×1 at 0.5680 0.8062 0.4899; neighbours 2 H at 0.96 Å, 1 Mg at 2.04 Å
O ×1 at 0.8188 0.4934 0.5688; neighbours 2 H at 0.97 Å, 1 Mg at 2.05 Å
Volume 512.0 Å³ per formula unit, formation energy -1.421 eV/atom

CaMg2H24Cl6O12
Space group P1 (No. 1), 45 atoms in the conventional cell
Cell: a = 7.654 Å, b = 8.924 Å, c = 10.702 Å, α = 74.24 °, β = 72.75 °, γ = 89.33 °
Ca ×1 at 0.0065 0.0082 0.0035; neighbours 4 O at 2.25–2.74 Å, 4 Cl at 2.75–3.44 Å
Mg ×1 at 0.5749 0.3301 0.0012; neighbours 1 O at 2.02 Å, 4 Cl at 2.34–2.76 Å
Mg ×1 at 0.3539 0.6427 0.9283; neighbours 1 O at 1.99 Å, 3 Cl at 2.31–2.33 Å
H ×1 at 0.8254 0.8453 0.9071
H ×1 at 0.7694 0.0915 0.4396; neighbours 1 H at 0.74 Å
H ×1 at 0.0274 0.6673 0.7497
H ×1 at 0.0353 0.2809 0.1147
H ×1 at 0.4108 0.9152 0.4933
H ×1 at 0.7829 0.4694 0.2840; neighbours 1 H at 0.74 Å
H ×1 at 0.2177 0.4718 0.3172
H ×1 at 0.3485 0.1925 0.3437; neighbours 1 O at 0.97 Å
H ×1 at 0.0831 0.2340 0.1621
H ×1 at 0.8373 0.5554 0.5844
H ×1 at 0.6038 0.8963 0.6177; neighbours 1 O at 0.97 Å
H ×1 at 0.7734 0.9166 0.8968
H ×1 at 0.3919 0.9446 0.8265; neighbours 1 O at 1.05 Å
H ×1 at 0.5590 0.2387 0.5760
H ×1 at 0.0939 0.7069 0.6821
H ×1 at 0.6205 0.0975 0.1937; neighbours 1 O at 1.06 Å
H ×1 at 0.4160 0.5270 0.5496
H ×1 at 0.7563 0.3970 0.3419; neighbours 1 H at 0.74 Å
H ×1 at 0.3617 0.9332 0.5582
H ×1 at 0.1259 0.4487 0.3690
H ×1 at 0.5087 0.2195 0.6501
H ×1 at 0.7605 0.0401 0.3971; neighbours 1 H at 0.74 Å
H ×1 at 0.8088 0.5702 0.5216
H ×1 at 0.3885 0.5646 0.4878
Cl ×1 at 0.4544 0.0395 0.0015; neighbours 1 O at 1.67 Å, 1 Mg at 2.76 Å, 1 Ca at 3.44 Å
Cl ×1 at 0.0624 0.6971 0.0377; neighbours 1 Mg at 2.31 Å, 1 Ca at 2.75 Å
Cl ×1 at 0.5448 0.5701 0.0647; neighbours 2 Mg at 2.33–2.41 Å
Cl ×1 at 0.6566 0.8084 0.2847; neighbours 1 O at 1.68 Å, 1 Ca at 3.44 Å
Cl ×1 at 0.8788 0.2883 0.8974; neighbours 1 Mg at 2.34 Å, 1 Ca at 2.75 Å
Cl ×1 at 0.3994 0.4233 0.8481; neighbours 2 Mg at 2.33–2.39 Å
O ×1 at 0.5559 0.2030 0.1926; neighbours 1 H at 1.06 Å, 1 O at 1.45 Å, 1 Mg at 2.02 Å
O ×1 at 0.3633 0.1554 0.2645; neighbours 1 H at 0.97 Å, 1 O at 1.45 Å
O ×1 at 0.3181 0.0526 0.9035; neighbours 1 Cl at 1.67 Å, 1 Ca at 2.30 Å
O ×1 at 0.4220 0.8479 0.7881; neighbours 1 H at 1.05 Å, 1 O at 1.45 Å, 1 Mg at 1.99 Å
O ×1 at 0.6139 0.8713 0.7091; neighbours 1 H at 0.97 Å, 1 O at 1.45 Å
O ×1 at 0.7306 0.9777 0.1632; neighbours 1 Cl at 1.68 Å, 1 Ca at 2.25 Å
O ×1 at 0.0658 0.9401 0.2410; neighbours 1 O at 1.28 Å, 1 Ca at 2.62 Å
O ×1 at 0.1629 0.7955 0.3987; neighbours 1 O at 1.25 Å
O ×1 at 0.1561 0.8244 0.2791; neighbours 2 O at 1.25–1.28 Å
O ×1 at 0.1218 0.0651 0.7254; neighbours 1 O at 1.28 Å, 1 Ca at 2.74 Å
O ×1 at 0.0530 0.1422 0.5381; neighbours 1 O at 1.26 Å
O ×1 at 0.9982 0.0929 0.6660; neighbours 2 O at 1.26–1.28 Å
Volume 670.0 Å³ per formula unit, formation energy -0.471 eV/atom

CaHClO
Space group P6_3mc (No. 186), 8 atoms in the conventional cell
Cell: a = 3.852 Å, c = 9.775 Å
Ca ×2 at 0.3333 0.6667 0.9996; neighbours 3 O at 2.32 Å, 4 Cl at 2.85–3.11 Å
H ×2 at 0.0000 0.0000 0.1666; neighbours 1 O at 0.96 Å
Cl ×2 at 0.3333 0.6667 0.3177; neighbours 4 Ca at 2.85–3.11 Å
O ×2 at 0.0000 0.0000 0.0679; neighbours 1 H at 0.96 Å, 3 Ca at 2.32 Å
Volume 62.8 Å³ per formula unit, formation energy -2.411 eV/atom
Same arrangement of atoms: SrHClO

---

CaH12Cl2O14
Space group Pca2_1 (No. 29), 232 atoms in the conventional cell
Cell: a = 10.783 Å, b = 7.885 Å, c = 26.555 Å
Ca ×4 at 0.8741 0.9744 0.7910; neighbours 8 O at 2.31–3.04 Å
Ca ×4 at 0.8776 0.5238 0.5762; neighbours 8 O at 2.31–3.04 Å
H ×4 at 0.7249 0.6679 0.7707; neighbours 1 O at 0.97 Å
H ×4 at 0.6402 0.7707 0.8076; neighbours 1 O at 0.98 Å
H ×4 at 0.6616 0.2183 0.8022; neighbours 1 O at 0.97 Å
H ×4 at 0.7605 0.3082 0.7683; neighbours 1 O at 0.96 Å
H ×4 at 0.9780 0.4172 0.4720; neighbours 1 O at 0.96 Å
H ×4 at 0.9742 0.6126 0.4700; neighbours 1 O at 0.97 Å
H ×4 at 0.1109 0.7286 0.5595; neighbours 1 O at 0.98 Å
H ×4 at 0.0263 0.8309 0.5966; neighbours 1 O at 0.97 Å
H ×4 at 0.7615 0.4254 0.6709; neighbours 1 O at 0.97 Å
H ×4 at 0.6698 0.3567 0.6307; neighbours 1 O at 0.97 Å
H ×4 at 0.9903 0.0731 0.6964; neighbours 1 O at 0.97 Å
H ×4 at 0.0818 0.1423 0.7365; neighbours 1 O at 0.97 Å
H ×4 at 0.0146 0.1716 0.8739; neighbours 1 O at 0.97 Å
H ×4 at 0.9534 0.2966 0.8372; neighbours 1 O at 0.97 Å
H ×4 at 0.7754 0.0846 0.8950; neighbours 1 O at 0.96 Å
H ×4 at 0.7753 0.8893 0.8976; neighbours 1 O at 0.97 Å
H ×4 at 0.0285 0.8190 0.8738; neighbours 1 O at 0.97 Å
H ×4 at 0.9911 0.6757 0.8379; neighbours 1 O at 0.97 Å
H ×4 at 0.7205 0.6764 0.4941; neighbours 1 O at 0.97 Å
H ×4 at 0.7613 0.8214 0.5289; neighbours 1 O at 0.97 Å
H ×4 at 0.7384 0.3245 0.4928; neighbours 1 O at 0.97 Å
H ×4 at 0.7975 0.2010 0.5304; neighbours 1 O at 0.97 Å
H ×4 at 0.0903 0.2801 0.5655; neighbours 1 O at 0.97 Å
H ×4 at 0.9908 0.1898 0.5989; neighbours 1 O at 0.97 Å
Cl ×4 at 0.7764 0.4989 0.8955; neighbours 4 O at 1.43–1.45 Å
Cl ×4 at 0.7997 0.9333 0.6390; neighbours 4 O at 1.43–1.46 Å
Cl ×4 at 0.9519 0.5654 0.7283; neighbours 4 O at 1.43–1.46 Å
Cl ×4 at 0.0260 0.0007 0.9717; neighbours 4 O at 1.43–1.45 Å
O ×4 at 0.7102 0.7796 0.7845; neighbours 2 H at 0.97 Å, 1 Ca at 2.35 Å
O ×4 at 0.7406 0.2034 0.7853; neighbours 2 H at 0.96 Å, 1 Ca at 2.31 Å
O ×4 at 0.9738 0.5172 0.4928; neighbours 2 H at 0.96 Å, 1 Ca at 2.45 Å
O ×4 at 0.0414 0.7192 0.5828; neighbours 2 H at 0.97 Å, 1 Ca at 2.35 Å
O ×4 at 0.7558 0.3859 0.6365; neighbours 2 H at 0.97 Å, 1 Ca at 2.34 Å
O ×4 at 0.9960 0.1126 0.7307; neighbours 2 H at 0.97 Å, 1 Ca at 2.34 Å
O ×4 at 0.9961 0.1883 0.8385; neighbours 2 H at 0.97 Å, 1 Ca at 2.48 Å
O ×4 at 0.7777 0.9837 0.8745; neighbours 2 H at 0.96 Å, 1 Ca at 2.45 Å
O ×4 at 0.9269 0.9945 0.6334; neighbours 1 Cl at 1.46 Å
O ×4 at 0.7240 0.0034 0.6000; neighbours 1 Cl at 1.43 Å
O ×4 at 0.8247 0.5041 0.7339; neighbours 1 Cl at 1.46 Å
O ×4 at 0.0274 0.4956 0.7675; neighbours 1 Cl at 1.43 Å
O ×4 at 0.8526 0.4975 0.8510; neighbours 1 Cl at 1.44 Å
O ×4 at 0.0142 0.7944 0.8385; neighbours 2 H at 0.97 Å, 1 Ca at 2.43 Å
O ×4 at 0.7546 0.9805 0.6875; neighbours 1 Cl at 1.43 Å, 1 Ca at 3.04 Å
O ×4 at 0.1021 0.0014 0.0163; neighbours 1 Cl at 1.44 Å
O ×4 at 0.7999 0.3454 0.9239; neighbours 1 Cl at 1.45 Å
O ×4 at 0.8110 0.6441 0.9260; neighbours 1 Cl at 1.45 Å
O ×4 at 0.0571 0.1482 0.9417; neighbours 1 Cl at 1.45 Å
O ×4 at 0.0533 0.8492 0.9431; neighbours 1 Cl at 1.45 Å
O ×4 at 0.9974 0.5179 0.6799; neighbours 1 Cl at 1.43 Å, 1 Ca at 3.04 Å
O ×4 at 0.8011 0.7509 0.6344; neighbours 1 Cl at 1.44 Å, 1 Ca at 2.50 Å
O ×4 at 0.9505 0.7477 0.7329; neighbours 1 Cl at 1.44 Å, 1 Ca at 2.50 Å
O ×4 at 0.7371 0.7031 0.5292; neighbours 2 H at 0.97 Å, 1 Ca at 2.42 Å
O ×4 at 0.8977 0.0052 0.9849; neighbours 1 Cl at 1.43 Å
O ×4 at 0.6483 0.5096 0.8823; neighbours 1 Cl at 1.43 Å
O ×4 at 0.7554 0.3095 0.5284; neighbours 2 H at 0.97 Å, 1 Ca at 2.49 Å
O ×4 at 0.0106 0.2944 0.5819; neighbours 2 H at 0.97 Å, 1 Ca at 2.31 Å
Volume 282.2 Å³ per formula unit, formation energy -0.986 eV/atom

---

CaReH4ClO6
Space group Cmcm (No. 63), 52 atoms in the conventional cell
Cell: a = 6.985 Å, b = 14.111 Å, c = 6.642 Å
Ca ×4 at 0.0000 0.4108 0.7500; neighbours 8 O at 2.35–2.52 Å
Re ×4 at 0.0000 0.2431 0.2500; neighbours 4 O at 1.72 Å
H ×16 at 0.7910 0.0451 0.5643; neighbours 1 O at 0.98 Å
Cl ×4 at 0.5000 0.3823 0.2500
O ×8 at 0.0000 0.3162 0.0421; neighbours 1 Re at 1.72 Å, 1 Ca at 2.35 Å
O ×8 at 0.2003 0.1717 0.2500; neighbours 1 Re at 1.72 Å, 1 Ca at 2.40 Å
O ×8 at 0.7036 0.0000 0.0000; neighbours 2 H at 0.98 Å, 2 Ca at 2.52 Å
Volume 163.7 Å³ per formula unit, formation energy -1.728 eV/atom

---

KCaCl3
Space group Pm-3m (No. 221), 5 atoms in the conventional cell
Cell: a = 5.317 Å
K ×1 at 0.0000 0.0000 0.0000; neighbours 12 Cl at 3.76 Å
Ca ×1 at 0.5000 0.5000 0.5000; neighbours 6 Cl at 2.66 Å
Cl ×3 at 0.0000 0.5000 0.5000; neighbours 2 Ca at 2.66 Å, 4 K at 3.76 Å
Volume 150.4 Å³ per formula unit, formation energy -2.532 eV/atom
Same arrangement of atoms: LaGaO3, HgTiO3, PuGaO3, KScO3

---

KCaCl3
Space group Cm (No. 8), 10 atoms in the conventional cell
Cell: a = 7.546 Å, b = 7.548 Å, c = 5.364 Å, β = 90.32 °
K ×2 at 0.5007 0.5000 0.9199; neighbours 8 Cl at 3.32–3.83 Å
Ca ×2 at 0.9989 0.5000 0.5201; neighbours 6 Cl at 2.66–2.71 Å
Cl ×4 at 0.2489 0.2510 0.5497; neighbours 2 Ca at 2.67 Å, 2 K at 3.32 Å
Cl ×2 at 0.9993 0.5000 0.0247; neighbours 2 Ca at 2.66–2.71 Å, 4 K at 3.80–3.83 Å
Volume 152.7 Å³ per formula unit, formation energy -2.537 eV/atom

---

KCaCl3
Space group R-3 (No. 148), 30 atoms in the conventional cell
Cell: a = 7.193 Å, c = 20.213 Å
K ×6 at 0.6667 0.3333 0.1917; neighbours 6 Cl at 3.04–3.17 Å
Ca ×6 at 0.3333 0.6667 0.3253; neighbours 6 Cl at 2.72–2.76 Å
Cl ×18 at 0.9844 0.6112 0.0769; neighbours 2 Ca at 2.72–2.76 Å, 2 K at 3.04–3.17 Å
Volume 151.0 Å³ per formula unit, formation energy -2.575 eV/atom
Same arrangement of atoms: NaNbO3, SrSnO3, NiMnO3, ZnMnO3

---

Ca8MgSi4Cl2O16
Space group P1 (No. 1), 62 atoms in the conventional cell
Cell: a = 10.554 Å, b = 10.714 Å, c = 10.853 Å, α = 117.52 °, β = 117.10 °, γ = 93.55 °
Ca: neighbours 4 to 7 O at 2.16–3.14 Å, 0 to 2 Cl at 2.66–3.55 Å
Mg: neighbours 4 O at 1.90–2.03 Å, 1 Cl at 2.86–3.03 Å
Si: neighbours 3 to 5 O at 1.58–1.81 Å, 0 to 1 Cl at 2.17 Å
Cl: neighbours 3 to 6 Ca at 2.66–3.55 Å, 0 to 1 Mg at 2.86–3.03 Å, 0 to 1 Si at 2.17 Å
O: neighbours 0 to 2 Si at 1.58–1.81 Å, 0 to 1 Mg at 1.90–2.03 Å, 1 to 4 Ca at 2.16–3.14 Å, 0 to 1 O at 1.49 Å
Volume 454.7 Å³ per formula unit, formation energy -3.040 eV/atom